Relaxed crystal structure (computed, from a machine-learned potential, ±0.03 eV per atom)

### Ca6La4Cr5Ti5O30
Space group P1 (No. 1), 100 atoms in the conventional cell
Cell: a = 5.406 Å, b = 5.444 Å, c = 38.302 Å, α = 90.00 °, β = 89.97 °, γ = 89.93 °
Ca: neighbours 10 O at 2.33–3.12 Å
La: neighbours 12 O at 2.38–3.23 Å
Ti: neighbours 6 O at 1.85–2.10 Å
Cr: neighbours 6 O at 1.82–2.05 Å
O: neighbours 0 to 2 Ti at 1.85–2.10 Å, 0 to 4 La at 2.38–3.23 Å, 0 to 4 Ca at 2.33–3.12 Å, 0 to 2 Cr at 1.82–2.05 Å
Volume 563.6 Å³ per formula unit, formation energy -162.82 eV per formula unit